Relaxed crystal structures (calculated, ±0.05 eV/atom)

### Yb2ZnHg
Space group Fm-3m (No. 225), 16 atoms in the conventional cell
Cell: a = 7.325 Å
Yb ×8 at 0.2500 0.2500 0.7500; neighbours 4 Hg at 3.17 Å, 4 Zn at 3.17 Å, 6 Yb at 3.66 Å
Zn ×4 at 0.5000 0.0000 0.0000; neighbours 8 Yb at 3.17 Å
Hg ×4 at 0.0000 0.0000 0.0000; neighbours 8 Yb at 3.17 Å
Volume 98.2 Å³ per formula unit, formation energy -0.441 eV/atom

### ZnHg3
Space group P-1 (No. 2), 4 atoms in the conventional cell
Cell: a = 4.363 Å, b = 4.435 Å, c = 4.763 Å, α = 105.51 °, β = 106.86 °, γ = 95.10 °
Zn ×1 at 0.0000 0.0000 0.0000; neighbours 6 Hg at 2.81–2.97 Å
Hg ×2 at 0.7638 0.2354 0.5000; neighbours 2 Zn at 2.81–2.85 Å, 6 Hg at 2.92–3.28 Å
Hg ×1 at 0.5000 0.5000 0.0000; neighbours 6 Hg at 2.92–3.28 Å, 2 Zn at 2.97 Å
Volume 83.6 Å³ per formula unit, formation energy 0.037 eV/atom

### Zn3Hg
Space group P6_3/mmc (No. 194), 8 atoms in the conventional cell
Cell: a = 5.415 Å, c = 5.290 Å
Zn ×6 at 0.3310 0.1655 0.7500; neighbours 4 Zn at 2.69–2.73 Å, 4 Hg at 2.71–3.08 Å
Hg ×2 at 0.6667 0.3333 0.2500; neighbours 12 Zn at 2.71–3.08 Å
Volume 67.2 Å³ per formula unit, formation energy 0.018 eV/atom

### ZnHg3
Space group C2/m (No. 12), 8 atoms in the conventional cell
Cell: a = 7.721 Å, b = 4.429 Å, c = 5.702 Å, β = 116.37 °
Zn ×2 at 0.5000 0.5000 0.5000; neighbours 6 Hg at 2.79 Å
Hg ×4 at 0.7612 0.5000 0.2841; neighbours 3 Zn at 2.79 Å, 3 Hg at 2.95 Å
Hg ×2 at 0.0000 0.5000 0.0000; neighbours 6 Hg at 2.95 Å
Volume 87.4 Å³ per formula unit, formation energy 0.051 eV/atom

### ZrHg3
Space group P6_3/mmc (No. 194), 8 atoms in the conventional cell
Cell: a = 6.285 Å, c = 4.762 Å
Zr ×2 at 0.6667 0.3333 0.2500; neighbours 12 Hg at 2.99–3.14 Å, 6 Zr at 4.34 Å
Hg ×6 at 0.3358 0.1679 0.7500; neighbours 4 Zr at 2.99–3.14 Å, 8 Hg at 3.00–3.17 Å
Volume 81.5 Å³ per formula unit, formation energy -0.250 eV/atom

### Ho
Space group P6_3/mmc (No. 194), 4 atoms in the conventional cell
Cell: a = 3.505 Å, c = 11.306 Å
Ho ×2 at 0.0000 0.0000 0.0000; neighbours 12 Ho at 3.48–3.50 Å
Ho ×2 at 0.3333 0.6667 0.2500; neighbours 12 Ho at 3.48–3.50 Å
Volume 30.1 Å³ per formula unit, formation energy 0.012 eV/atom

### Ho
Space group R-3m (No. 166), 9 atoms in the conventional cell
Cell: a = 3.514 Å, c = 25.361 Å
Ho ×3 at 0.3333 0.6667 0.6667; neighbours 12 Ho at 3.48–3.51 Å
Ho ×6 at 0.0000 0.0000 0.7782; neighbours 12 Ho at 3.45–3.51 Å
Volume 30.1 Å³ per formula unit, formation energy 0.008 eV/atom

### Ho
Space group P6_3/mmc (No. 194), 2 atoms in the conventional cell
Cell: a = 3.533 Å, c = 5.603 Å
Ho ×2 at 0.3333 0.6667 0.2500; neighbours 12 Ho at 3.47–3.53 Å
Volume 30.3 Å³ per formula unit, formation energy 0.000 eV/atom